Crystal structures (computed, machine-learned potential, ±5 kJ/mol per atom)

### Ba3Pm
Space group P6_3/mmc (No. 194), 8 atoms in the conventional cell
Cell: a = 8.414 Å, c = 6.771 Å
Ba ×6; neighbours 8 Ba at 4.09–4.33 Å, 4 Pm at 4.13–4.21 Å
Pm ×2; neighbours 12 Ba at 4.13–4.21 Å
Volume 207.6 Å³ per formula unit, formation energy 85 kJ/mol

---

### BaPm3
Space group I4/mmm (No. 139), 8 atoms in the conventional cell
Cell: a = 5.298 Å, c = 10.457 Å
Ba ×2; neighbours 12 Pm at 3.72–3.75 Å, 4 Ba at 5.30 Å
Pm ×4; neighbours 8 Pm at 3.72–3.75 Å, 4 Ba at 3.72 Å
Pm ×2; neighbours 8 Pm at 3.72 Å, 4 Ba at 3.75 Å
Volume 146.7 Å³ per formula unit, formation energy 90 kJ/mol

---

### BaPr
Space group P-6m2 (No. 187), 2 atoms in the conventional cell
Cell: a = 3.922 Å, c = 6.514 Å
Ba ×1; neighbours 6 Ba at 3.92 Å, 6 Pr at 3.97 Å
Pr ×1; neighbours 6 Pr at 3.92 Å, 6 Ba at 3.97 Å
Volume 86.8 Å³ per formula unit, formation energy 48 kJ/mol